## Relaxed crystal structure (calculated, from a machine-learned potential, ±0.7 kcal/mol per atom)

### Nb6TlTe8
Space group P-3 (No. 147), 15 atoms in the conventional cell
Cell: a = 10.679 Å, c = 3.629 Å
Nb ×6 at 0.1014 0.6136 0.7517; neighbours 6 Te at 2.77–2.97 Å, 6 Nb at 2.93–3.89 Å
Tl ×1 at 0.0000 0.0000 0.0000; neighbours 6 Te at 3.42 Å
Te ×2 at 0.6667 0.3333 0.7489; neighbours 6 Nb at 2.89 Å
Te ×6 at 0.2708 0.9345 0.7469; neighbours 4 Nb at 2.77–2.97 Å, 1 Tl at 3.42 Å
Volume 358.4 Å³ per formula unit, formation energy -198 kcal/mol